Relaxed crystal structures (calculated, ±0.03 eV/atom)

### Ag4MgAs4S4
Space group P1 (No. 1), 13 atoms in the conventional cell
Cell: a = 4.430 Å, b = 5.801 Å, c = 10.905 Å, α = 87.40 °, β = 85.57 °, γ = 88.00 °
Mg ×1 at 0.7780 0.5739 0.4184
Ag ×1 at 0.2013 0.9511 0.1477
Ag ×1 at 0.2609 0.5350 0.7011
Ag ×1 at 0.6779 0.2124 0.2153
Ag ×1 at 0.7752 0.9572 0.8594
As ×1 at 0.2692 0.1479 0.5550
As ×1 at 0.2162 0.3706 0.0450
As ×1 at 0.7244 0.5749 0.0048
As ×1 at 0.7882 0.0023 0.4864
S ×1 at 0.2609 0.1993 0.8623
S ×1 at 0.2968 0.3930 0.3857
S ×1 at 0.7641 0.7171 0.6432
S ×1 at 0.7091 0.7507 0.1924
Volume 279.0 Å³ per formula unit, formation energy -0.130 eV/atom

### Ag2As3NS6
Space group P-1 (No. 2), 48 atoms in the conventional cell
Cell: a = 6.784 Å, b = 9.626 Å, c = 16.872 Å, α = 90.65 °, β = 92.71 °, γ = 90.35 °
Ag ×2 at 0.0081 0.1515 0.0155
Ag ×2 at 0.5152 0.6550 0.4914
Ag ×2 at 0.4311 0.0398 0.8567
Ag ×2 at 0.0036 0.5556 0.3918
As ×2 at 0.4526 0.3638 0.9167
As ×2 at 0.0945 0.8909 0.4078
As ×2 at 0.4099 0.4141 0.7299
As ×2 at 0.0891 0.9570 0.2205
As ×2 at 0.4361 0.6898 0.8843
As ×2 at 0.1333 0.2027 0.3585
S ×2 at 0.3723 0.2069 0.0078
S ×2 at 0.1627 0.7143 0.4911
S ×2 at 0.2782 0.2989 0.6236
S ×2 at 0.2162 0.8979 0.1071
S ×2 at 0.2044 0.8434 0.8658
S ×2 at 0.2887 0.4065 0.3843
S ×2 at 0.2489 0.2729 0.8176
S ×2 at 0.2517 0.8018 0.3030
S ×2 at 0.1836 0.5783 0.7023
S ×2 at 0.2889 0.1458 0.2465
S ×2 at 0.2541 0.5411 0.9533
S ×2 at 0.3024 0.0674 0.4503
N ×2 at 0.6880 0.0514 0.3373
N ×2 at 0.8501 0.5098 0.8357
Volume 275.1 Å³ per formula unit, formation energy 0.340 eV/atom